KCoHoSi2O7 polymorphs (computed, ±7 meV/atom)

A) P1, 152.7 Å³ per formula unit, relative energy 0 meV/atom; a = 6.135 Å, b = 6.552 Å, c = 8.480 Å, α = 104.8 °, β = 103.8 °, γ = 102.8 °
   K: 10 O at 2.48–3.43 Å
   Ho: 6 to 8 O at 2.17–3.15 Å
   Co: 4 O at 1.93–2.04 Å
   Si: 4 O at 1.59–1.69 Å
   O: 1 to 2 Si at 1.59–1.69 Å, 0 to 2 Ho at 2.17–3.15 Å, 1 to 2 K at 2.48–3.43 Å, 0 to 1 Co at 1.93–2.04 Å

B) C2, 158.3 Å³ per formula unit, relative energy 13 meV/atom; a = 8.025 Å, b = 9.846 Å, c = 8.465 Å, β = 108.8 °
   K: 9 O at 2.58–3.29 Å
   Ho: 7 O at 2.15–2.49 Å
   Co: 4 O at 1.95–2.00 Å
   Si: 4 O at 1.59–1.67 Å
   O: 1 to 2 Si at 1.59–1.67 Å, 0 to 1 Co at 1.95–2.00 Å, 0 to 2 Ho at 2.15–2.49 Å, 0 to 2 K at 2.58–3.29 Å

* * *

Relaxed crystal structure (±0.03 eV/atom)

### LiLa4Ho4O12
Space group P1 (No. 1), 21 atoms in the conventional cell
Cell: a = 5.917 Å, b = 6.147 Å, c = 8.475 Å, α = 90.39 °, β = 91.95 °, γ = 90.88 °
Li ×1; neighbours 4 O at 1.83–2.05 Å
La ×1; neighbours 8 O at 2.34–3.20 Å
La ×1; neighbours 8 O at 2.38–3.04 Å
La ×1; neighbours 8 O at 2.36–3.35 Å
La ×1; neighbours 8 O at 2.35–3.07 Å
Ho ×1; neighbours 6 O at 2.23–2.30 Å
Ho ×1; neighbours 6 O at 2.22–2.35 Å
Ho ×1; neighbours 6 O at 2.23–2.33 Å
Ho ×1; neighbours 6 O at 2.20–2.41 Å
O ×1; neighbours 2 Ho at 2.25–2.28 Å, 2 La at 2.35–2.52 Å
O ×1; neighbours 1 Li at 1.85 Å, 2 Ho at 2.33–2.41 Å, 3 La at 2.44–3.00 Å
O ×1; neighbours 2 Ho at 2.25–2.28 Å, 3 La at 2.38–3.20 Å
O ×1; neighbours 1 Li at 1.83 Å, 2 Ho at 2.22–2.35 Å, 3 La at 2.58–3.12 Å
O ×1; neighbours 2 Ho at 2.23 Å, 3 La at 2.36–2.96 Å
O ×1; neighbours 1 Li at 1.93 Å, 2 Ho at 2.33–2.40 Å, 2 La at 2.48–2.51 Å
O ×1; neighbours 2 Ho at 2.22–2.30 Å, 2 La at 2.38–2.48 Å
O ×1; neighbours 2 Ho at 2.24–2.26 Å, 3 La at 2.38–2.96 Å
O ×1; neighbours 1 Li at 2.05 Å, 2 Ho at 2.27–2.31 Å, 3 La at 2.42–3.35 Å
O ×1; neighbours 2 Ho at 2.29 Å, 3 La at 2.40–2.99 Å
O ×1; neighbours 2 Ho at 2.20 Å, 3 La at 2.42–3.07 Å
O ×1; neighbours 2 Ho at 2.28–2.30 Å, 2 La at 2.34–2.46 Å
Volume 308.0 Å³ per formula unit, formation energy -3.527 eV/atom

* * *

Relaxed crystal structures (±0.05 eV per atom)

Mg2LaHo
Space group Fm-3m (No. 225), 16 atoms in the conventional cell
Cell: a = 7.702 Å
La ×4; neighbours 8 Mg at 3.34 Å, 6 Ho at 3.85 Å
Ho ×4; neighbours 8 Mg at 3.34 Å, 6 La at 3.85 Å
Mg ×8; neighbours 4 Ho at 3.34 Å, 4 La at 3.34 Å
Volume 114.2 Å³ per formula unit, formation energy -0.45 eV per formula unit
Same arrangement of atoms: SrCaTl2, Be2CoIr, YLuTl2, DyLuHg2

LaHoSi2O7
Space group P2_1/c (No. 14), 44 atoms in the conventional cell
Cell: a = 5.356 Å, b = 8.677 Å, c = 13.835 Å, β = 112.52 °
La ×4; neighbours 8 O at 2.41–2.87 Å
Ho ×4; neighbours 7 O at 2.18–2.47 Å
Si ×4; neighbours 4 O at 1.61–1.65 Å
Si ×4; neighbours 4 O at 1.60–1.63 Å
O ×4; neighbours 2 Si at 1.61 Å
O ×4; neighbours 1 Si at 1.61 Å, 1 Ho at 2.28 Å, 1 La at 2.41 Å
O ×4; neighbours 1 Si at 1.62 Å, 1 Ho at 2.27 Å, 1 La at 2.65 Å
O ×4; neighbours 1 Si at 1.65 Å, 2 Ho at 2.32–2.47 Å, 1 La at 2.53 Å
O ×4; neighbours 1 Si at 1.62 Å, 1 Ho at 2.39 Å, 2 La at 2.44–2.69 Å
O ×4; neighbours 1 Si at 1.63 Å, 1 Ho at 2.43 Å, 2 La at 2.49–2.87 Å
O ×4; neighbours 1 Si at 1.60 Å, 1 Ho at 2.18 Å, 1 La at 2.49 Å
Volume 148.5 Å³ per formula unit, formation energy -39.71 eV per formula unit

LaHoRu2
Space group Fm-3m (No. 225), 16 atoms in the conventional cell
Cell: a = 6.889 Å
La ×4; neighbours 8 Ru at 2.98 Å, 6 Ho at 3.44 Å, 12 La at 4.87 Å
Ho ×4; neighbours 8 Ru at 2.98 Å, 6 La at 3.44 Å
Ru ×8; neighbours 4 Ho at 2.98 Å, 4 La at 2.98 Å, 6 Ru at 3.44 Å
Volume 81.7 Å³ per formula unit, formation energy -0.52 eV per formula unit
Same arrangement of atoms: ErPd2In, DyRu2Sn, ErRh2Sb, HoRh2Zn